## Crystal structure (calculated, from a machine-learned potential, ±1.2 kcal/mol per atom)

ErPdGa2
Space group Cmcm (No. 63), 16 atoms in the conventional cell
Cell: a = 4.338 Å, b = 9.965 Å, c = 6.547 Å
Er ×4 at 0.5000 0.4138 0.2500; neighbours 5 Pd at 2.87–3.47 Å, 10 Ga at 2.97–3.31 Å, 4 Er at 3.70–4.34 Å
Ga ×8 at 0.5000 0.1287 0.4475; neighbours 2 Ga at 2.59–2.65 Å, 3 Pd at 2.60–2.63 Å, 5 Er at 2.97–3.31 Å
Pd ×4 at 0.0000 0.2018 0.2500; neighbours 6 Ga at 2.60–2.63 Å, 5 Er at 2.87–3.47 Å
Volume 70.8 Å³ per formula unit, formation energy -83 kcal/mol

* * *

## Crystal structures

### ErPtGa
Space group Pnma (No. 62), 12 atoms in the conventional cell
Cell: a = 6.782 Å, b = 4.365 Å, c = 7.565 Å
Er ×4 at 0.4871 0.2500 0.1989; neighbours 6 Pt at 2.87–3.41 Å, 6 Ga at 3.04–3.18 Å, 6 Er at 3.48–4.36 Å
Ga ×4 at 0.8262 0.2500 0.9241; neighbours 4 Pt at 2.57–2.69 Å, 6 Er at 3.04–3.18 Å
Pt ×4 at 0.7226 0.2500 0.5977; neighbours 4 Ga at 2.57–2.69 Å, 6 Er at 2.87–3.41 Å
Volume 56.0 Å³ per formula unit, formation energy -82 kcal/mol

### ErRh2Ga
Space group Fm-3m (No. 225), 16 atoms in the conventional cell
Cell: a = 6.343 Å
Er ×4 at 0.0000 0.5000 0.0000; neighbours 8 Rh at 2.75 Å, 6 Ga at 3.17 Å, 12 Er at 4.49 Å
Ga ×4 at 0.0000 0.0000 0.0000; neighbours 8 Rh at 2.75 Å, 6 Er at 3.17 Å
Rh ×8 at 0.7500 0.7500 0.2500; neighbours 4 Er at 2.75 Å, 4 Ga at 2.75 Å, 6 Rh at 3.17 Å
Volume 63.8 Å³ per formula unit, formation energy -84 kcal/mol
Same arrangement of atoms: TmCo2Sn, LuRu2Sn, YThRu2, SmRh2Sn

### Er2Rh3Ga9
Space group Cmcm (No. 63), 56 atoms in the conventional cell
Cell: a = 12.850 Å, b = 7.461 Å, c = 9.407 Å
Er ×8 at 0.6644 0.3336 0.7500; neighbours 11 Ga at 2.97–3.09 Å, 6 Rh at 3.39–3.43 Å, 3 Er at 4.23–4.33 Å
Ga ×4 at 0.5000 0.6251 0.7500; neighbours 2 Rh at 2.53 Å, 6 Ga at 2.71–2.73 Å, 2 Er at 3.03 Å
Ga ×16 at 0.3327 0.6674 0.5785; neighbours 3 Rh at 2.53–2.59 Å, 5 Ga at 2.71–2.90 Å, 3 Er at 2.97–3.09 Å
Ga ×8 at 0.5000 0.8327 0.0652; neighbours 3 Rh at 2.56–2.61 Å, 5 Ga at 2.77–2.82 Å, 2 Er at 3.00 Å
Ga ×8 at 0.3946 0.9433 0.7500; neighbours 2 Rh at 2.54 Å, 6 Ga at 2.71–2.77 Å, 2 Er at 3.01–3.07 Å
Rh ×8 at 0.6715 0.0000 0.5000; neighbours 8 Ga at 2.53–2.61 Å, 4 Er at 3.39–3.43 Å
Rh ×4 at 0.0000 0.0000 0.5000; neighbours 8 Ga at 2.53–2.59 Å, 4 Er at 3.40 Å
Volume 225.5 Å³ per formula unit, formation energy -259 kcal/mol